Relaxed crystal structure (calculated, ±0.05 eV per atom)

### PdPtCd2
Space group I4/mmm (No. 139), 8 atoms in the conventional cell
Cell: a = 4.236 Å, c = 7.341 Å
Cd ×4 at 0.5000 0.0000 0.7500; neighbours 4 Pd at 2.80 Å, 4 Pt at 2.80 Å, 4 Cd at 3.00 Å
Pd ×2 at 0.5000 0.5000 0.5000; neighbours 8 Cd at 2.80 Å, 4 Pt at 3.00 Å
Pt ×2 at 0.0000 0.0000 0.5000; neighbours 8 Cd at 2.80 Å, 4 Pd at 3.00 Å
Volume 65.9 Å³ per formula unit, formation energy -1.79 eV per formula unit